Mixtures of solids and their lowest-energy products at 0 K (computed)

In2Se3 + 3 Zn -> 2 In + 3 ZnSe
Formation energies (eV): In2Se3 -3.296; Zn 0.000; In 0.000; ZnSe -1.846.
ΔE = 2×(0.000) + 3×(-1.846) − 1×(-3.296) − 3×(0.000) ≈ -2.24 ± 0.3 eV

Li2S + Sb2S3 -> 2 LiSbS2
Formation energies (eV): Li2S -4.63; Sb2S3 -1.53; LiSbS2 -3.12.
ΔE = 2×(-3.12) − 1×(-4.63) − 1×(-1.53) = -0.08 ± 0.18 eV

SbCl3 + PmCl3: no products of lower energy found

PtF4 + Zr -> Pt + ZrF4
Formation energies (eV): PtF4 -6.27; Zr 0.00; Pt 0.00; ZrF4 -19.89.
ΔE = 1×(0.00) + 1×(-19.89) − 1×(-6.27) − 1×(0.00) = -13.62 ± 0.12 eV

Na2S + Pb: no products of lower energy found

Ho2S3 + PdS2: no products of lower energy found

Ga2Te3 + TiTe2: no products of lower energy found

Lu2O3 + RuO2: no products of lower energy found

NaCl + Os: no products of lower energy found

AgI + Pt: no products of lower energy found